Lowest-energy products of mixtures of solids, 0 K (computed, machine-learned potential)

HfF4 + UF6: no products of lower energy found
MoF6 + TaF5: no products of lower energy found
EuBr3 + YbBr3: no products of lower energy found
WBr6 + 2 Pm = W + 2 PmBr3   -13.43 ± 0.18 eV
5 RuCl3 + 3 Pa = 5 Ru + 3 PaCl5   -23.63 ± 0.5 eV
GeBr2 + 2 Rb = Ge + 2 RbBr   -6.33 ± 0.1 eV
OsO2 + Tc = Os + TcO2   -1.69 ± 0.08 eV
WBr4 + 2 Ni = W + 2 NiBr2   -1.67 ± 0.14 eV

3 SnF4 + 4 Pr = 3 Sn + 4 PrF3
Formation energies (kJ/mol): SnF4 -1246; Pr 0; Sn 0; PrF3 -1700.
ΔE = 3×(0) + 4×(-1700) − 3×(-1246) − 4×(0) = -3062 ± 40 kJ/mol

3 TaCl5 + 5 Pm = 3 Ta + 5 PmCl3
Formation energies (kJ/mol): TaCl5 -872.9; Pm 0.0; Ta 0.0; PmCl3 -970.2.
ΔE = 3×(0.0) + 5×(-970.2) − 3×(-872.9) − 5×(0.0) ≈ -2232 ± 40 kJ/mol

25 CrTe3 + 25 In2Te3 = 5 Cr5Te8 + 18 In2Te5 + 2 In7Te10
Formation energies (kJ/mol): CrTe3 -88.9; In2Te3 -189.8; Cr5Te8 -439.9; In2Te5 -193.3; In7Te10 -663.8.
ΔE = 5×(-439.9) + 18×(-193.3) + 2×(-663.8) − 25×(-88.9) − 25×(-189.8) ≈ -39 ± 120 kJ/mol

3 K2O + 2 Ce = 6 K + Ce2O3
Formation energies (kJ/mol): K2O -350; Ce 0; K 0; Ce2O3 -1810.
ΔE = 6×(0) + 1×(-1810) − 3×(-350) − 2×(0) = -760 ± 20 kJ/mol

Tm2Se3 + Mo: no products of lower energy found

Y2Se3 + K2Se: no products of lower energy found

3 SnS + 2 Sc = 3 Sn + Sc2S3
Formation energies (kJ/mol): SnS -102.4; Sc 0.0; Sn 0.0; Sc2S3 -1068.4.
ΔE = 3×(0.0) + 1×(-1068.4) − 3×(-102.4) − 2×(0.0) ≈ -761 ± 30 kJ/mol

2 KI + ZnI2 = K2ZnI4
Formation energies (kJ/mol): KI -329; ZnI2 -217; K2ZnI4 -877.
ΔE = 1×(-877) − 2×(-329) − 1×(-217) = -2 ± 5 kJ/mol

GaF3 + RhF3: no products of lower energy found

2 AcBr3 + 3 Sm = 2 Ac + 3 SmBr2
Formation energies (kJ/mol): AcBr3 -920.42; Sm 0.00; Ac 0.00; SmBr2 -656.08.
ΔE = 2×(0.00) + 3×(-656.08) − 2×(-920.42) − 3×(0.00) ≈ -127 ± 20 kJ/mol